Reactions of solids, 0 K (computed)

Na2O + 4 SnO2 -> Na2Sn4O9   −19 ± 6 kcal/mol
BaO + SO2 -> BaSO3   −73 ± 3 kcal/mol
BaTe + Gd2Te3 -> BaGd2Te4   −4 ± 5 kcal/mol
2 RbI + PrI3 -> Rb2PrI5   −17 ± 1.3 kcal/mol
Yb2Se3 + Sm2Se3 -> 2 YbSmSe3   0 ± 7 kcal/mol
7 PbF2 + NdF3 -> Pb7NdF17   13 ± 4 kcal/mol
SiO2 + ZrO2 -> ZrSiO4   −5 ± 2 kcal/mol
2 RbF + CoF2 -> Rb2CoF4   −17 ± 1.2 kcal/mol


2 Si3N4 + 3 NdN -> Nd3Si6N11   -208 ± 70 kJ/mol
WCl4 + 2 TlCl -> Tl2WCl6   -55 ± 6 kJ/mol
4 MoO3 + Li2O -> Li2Mo4O13   -189 ± 30 kJ/mol


GaCl3 + TlCl ⟶ TlGaCl4
Formation energies (kcal/mol): GaCl3 -125; TlCl -48; TlGaCl4 -187.
ΔE = 1×(-187) − 1×(-125) − 1×(-48) = -14 ± 1 kcal/mol

2 B2O3 + NiO ⟶ NiB4O7
Formation energies (kcal/mol): B2O3 -309.5; NiO -56.7; NiB4O7 -685.8.
ΔE = 1×(-685.8) − 2×(-309.5) − 1×(-56.7) ≈ -10 ± 5 kcal/mol

FeS + NiS ⟶ NiFeS2
Formation energies (kcal/mol): FeS -21; NiS -22; NiFeS2 -42.
ΔE = 1×(-42) − 1×(-21) − 1×(-22) = 1 ± 2 kcal/mol

ThO2 + 2 SO3 ⟶ ThS2O8
Formation energies (kcal/mol): ThO2 -295; SO3 -112; ThS2O8 -598.
ΔE = 1×(-598) − 1×(-295) − 2×(-112) = -79 ± 6 kcal/mol

P2O5 + Tl2O3 ⟶ 2 TlPO4
Formation energies (kcal/mol): P2O5 -364; Tl2O3 -98; TlPO4 -257.
ΔE = 2×(-257) − 1×(-364) − 1×(-98) = -52 ± 5 kcal/mol

2 PbBr2 + AgBr ⟶ AgPb2Br5
Formation energies (kcal/mol): PbBr2 -63.3; AgBr -22.4; AgPb2Br5 -149.1.
ΔE = 1×(-149.1) − 2×(-63.3) − 1×(-22.4) ≈ 0 ± 1.3 kcal/mol

CuO + Bi2O3 ⟶ CuBi2O4
Formation energies (kcal/mol): CuO -37.1; Bi2O3 -136.6; CuBi2O4 -179.3.
ΔE = 1×(-179.3) − 1×(-37.1) − 1×(-136.6) ≈ -6 ± 3 kcal/mol

CO2 + H2O ⟶ CH2O3
Formation energies (kcal/mol): CO2 -102; H2O -77; CH2O3 -176.
ΔE = 1×(-176) − 1×(-102) − 1×(-77) = 3 ± 4 kcal/mol

2 SbF3 + LiF ⟶ LiSb2F7
Formation energies (kcal/mol): SbF3 -223; LiF -148; LiSb2F7 -595.
ΔE = 1×(-595) − 2×(-223) − 1×(-148) = -1 ± 1.7 kcal/mol

5 Na2S + In2S3 ⟶ 2 Na5InS4
Formation energies (kcal/mol): Na2S -89; In2S3 -85; Na5InS4 -284.
ΔE = 2×(-284) − 5×(-89) − 1×(-85) = -38 ± 11 kcal/mol